# Crystal structure (computed, from a machine-learned potential, ±0.7 kcal/mol per atom)

SiO2
Space group Fd-3m (No. 227), 96 atoms in the conventional cell, origin choice 2
Cell: a = 15.150 Å
Si ×32 at 0.4397 0.8103 0.3103; neighbours 4 O at 1.58–1.63 Å
O ×16 at 0.2500 0.0000 0.2500; neighbours 2 Si at 1.58 Å
O ×48 at 0.5031 0.1250 0.6250; neighbours 2 Si at 1.63 Å
Volume 108.7 Å³ per formula unit, formation energy -208 kcal/mol